# Relaxed crystal structures (computed, ±0.03 eV/atom)

LiVF6
Space group P312 (No. 149), 8 atoms in the conventional cell
Cell: a = 4.777 Å, c = 4.482 Å
Li ×1 at 0.0000 0.0000 0.5000; neighbours 6 F at 2.03 Å
V ×1 at 0.3333 0.6667 0.0000; neighbours 6 F at 1.77 Å
F ×6 at 0.0391 0.6809 0.2304; neighbours 1 V at 1.77 Å, 1 Li at 2.03 Å
Volume 88.6 Å³ per formula unit, formation energy −2.785 eV/atom

Li2VF4
Space group C2/m (No. 12), 14 atoms in the conventional cell
Cell: a = 10.654 Å, b = 3.204 Å, c = 4.953 Å, β = 105.33 °
Li ×4 at 0.8389 0.0000 0.9455; neighbours 4 F at 1.80–1.90 Å
V ×2 at 0.0000 0.5000 0.5000; neighbours 6 F at 2.07 Å
F ×4 at 0.8462 0.5000 0.1428; neighbours 3 Li at 1.87–1.90 Å, 1 V at 2.07 Å
F ×4 at 0.9258 0.0000 0.6783; neighbours 1 Li at 1.80 Å, 2 V at 2.08 Å
Volume 81.5 Å³ per formula unit, formation energy −3.070 eV/atom